Crystal structures (calculated, ±0.7 kcal/mol per atom)

LiAgO2
Space group Pmmm (No. 47), 4 atoms in the conventional cell
Cell: a = 2.955 Å, b = 3.061 Å, c = 5.292 Å
Li ×1 at 0.0000 0.5000 0.0000; neighbours 4 O at 2.01 Å
Ag ×1 at 0.5000 0.0000 0.5000; neighbours 4 O at 1.99 Å
O ×2 at 0.0000 0.0000 0.2473; neighbours 2 Ag at 1.99 Å, 2 Li at 2.01 Å
Volume 47.9 Å³ per formula unit, formation energy −71 kcal/mol

LiAg4P4O12
Space group P1 (No. 1), 21 atoms in the conventional cell
Cell: a = 4.152 Å, b = 5.744 Å, c = 12.816 Å, α = 80.14 °, β = 86.84 °, γ = 85.30 °
Li ×1 at 0.2646 0.5129 0.1969; neighbours 4 O at 1.88–2.48 Å
Ag ×1 at 0.1676 0.7101 0.9464; neighbours 3 O at 2.44–2.51 Å
Ag ×1 at 0.8109 0.2528 0.4584; neighbours 4 O at 2.31–2.65 Å
Ag ×1 at 0.4778 0.7266 0.6085; neighbours 5 O at 2.36–2.58 Å
Ag ×1 at 0.7047 0.3769 0.9806; neighbours 2 O at 2.31–2.57 Å
P ×1 at 0.3497 0.9815 0.1953; neighbours 4 O at 1.48–1.61 Å
P ×1 at 0.8708 0.7821 0.3404; neighbours 4 O at 1.48–1.60 Å
P ×1 at 0.1720 0.2622 0.6580; neighbours 4 O at 1.48–1.60 Å
P ×1 at 0.6604 0.0247 0.7919; neighbours 4 O at 1.48–1.61 Å
O ×1 at 0.2150 0.8530 0.1189; neighbours 1 P at 1.48 Å, 1 Li at 2.04 Å, 1 Ag at 2.51 Å
O ×1 at 0.4616 0.2237 0.1665; neighbours 1 P at 1.48 Å, 1 Li at 1.88 Å, 1 Ag at 2.57 Å
O ×1 at 0.6248 0.7942 0.2480; neighbours 2 P at 1.59 Å, 1 Li at 2.48 Å
O ×1 at 0.0959 0.9922 0.2942; neighbours 2 P at 1.60 Å
O ×1 at 0.0561 0.5471 0.3404; neighbours 1 P at 1.50 Å, 1 Li at 2.02 Å, 1 Ag at 2.33 Å
O ×1 at 0.7080 0.8486 0.4374; neighbours 1 P at 1.48 Å, 2 Ag at 2.36–2.46 Å
O ×1 at 0.3500 0.1785 0.5648; neighbours 1 P at 1.50 Å, 3 Ag at 2.31–2.65 Å
O ×1 at 0.0066 0.5034 0.6424; neighbours 1 P at 1.48 Å, 2 Ag at 2.41–2.47 Å
O ×1 at 0.9278 0.0618 0.6973; neighbours 2 P at 1.59 Å
O ×1 at 0.4023 0.2435 0.7556; neighbours 2 P at 1.60 Å
O ×1 at 0.5165 0.7986 0.7872; neighbours 1 P at 1.48 Å, 2 Ag at 2.41–2.44 Å
O ×1 at 0.7959 0.0575 0.8931; neighbours 1 P at 1.49 Å, 2 Ag at 2.31–2.44 Å
Volume 299.9 Å³ per formula unit, formation energy −865 kcal/mol

LiAg4P4O12
Space group P1 (No. 1), 21 atoms in the conventional cell
Cell: a = 4.067 Å, b = 5.776 Å, c = 12.200 Å, α = 98.23 °, β = 90.46 °, γ = 90.77 °
Li ×1 at 0.5072 0.5957 0.7067; neighbours 2 O at 1.88 Å
Ag ×1 at 0.8185 0.7334 0.9420; neighbours 3 O at 2.26–2.50 Å
Ag ×1 at 0.4331 0.2673 0.4844; neighbours 3 O at 2.38–2.58 Å
Ag ×1 at 0.9447 0.6019 0.4702; neighbours 1 O at 2.34 Å
Ag ×1 at 0.0713 0.3007 0.1038; neighbours 5 O at 2.37–2.58 Å
P ×1 at 0.6055 0.2215 0.8394; neighbours 4 O at 1.47–1.61 Å
P ×1 at 0.0823 0.9745 0.7032; neighbours 4 O at 1.47–1.61 Å
P ×1 at 0.9122 0.9960 0.3000; neighbours 4 O at 1.49–1.61 Å
P ×1 at 0.3954 0.7811 0.1541; neighbours 4 O at 1.49–1.60 Å
O ×1 at 0.7756 0.1642 0.9389; neighbours 1 P at 1.47 Å, 2 Ag at 2.37–2.50 Å
O ×1 at 0.4602 0.4572 0.8378; neighbours 1 P at 1.49 Å, 1 Li at 1.90 Å, 1 Ag at 2.37 Å
O ×1 at 0.3412 0.0177 0.8048; neighbours 2 P at 1.59–1.61 Å
O ×1 at 0.8416 0.1887 0.7327; neighbours 2 P at 1.59–1.61 Å
O ×1 at 0.9215 0.7479 0.7190; neighbours 1 P at 1.49 Å, 1 Li at 1.88 Å
O ×1 at 0.2477 0.9893 0.5973; neighbours 1 P at 1.47 Å, 1 Ag at 2.38 Å
O ×1 at 0.7493 0.9321 0.4007; neighbours 1 P at 1.49 Å, 2 Ag at 2.34–2.44 Å
O ×1 at 0.0860 0.2249 0.3042; neighbours 1 P at 1.49 Å, 2 Ag at 2.54–2.58 Å
O ×1 at 0.1522 0.7841 0.2568; neighbours 2 P at 1.60 Å
O ×1 at 0.6566 0.9807 0.1988; neighbours 2 P at 1.59 Å
O ×1 at 0.5457 0.5460 0.1345; neighbours 1 P at 1.49 Å, 2 Ag at 2.37–2.58 Å
O ×1 at 0.2299 0.8718 0.0595; neighbours 1 P at 1.49 Å, 2 Ag at 2.26–2.55 Å
Volume 283.6 Å³ per formula unit, formation energy −863 kcal/mol